Crystal structure (computed, machine-learned potential, ±1.2 kcal/mol per atom)

LuMn6Ge6
Space group P6/mmm (No. 191), 13 atoms in the conventional cell
Cell: a = 5.159 Å, c = 8.101 Å
Lu ×1 at 0.0000 0.0000 0.5000; neighbours 8 Ge at 2.79–2.98 Å, 12 Mn at 3.28 Å
Mn ×6 at 0.5000 0.0000 0.2498; neighbours 6 Ge at 2.51–2.69 Å, 4 Mn at 2.58 Å, 2 Lu at 3.28 Å
Ge ×2 at 0.0000 0.0000 0.1561; neighbours 1 Ge at 2.53 Å, 6 Mn at 2.69 Å, 1 Lu at 2.79 Å
Ge ×2 at 0.3333 0.6667 0.5000; neighbours 6 Mn at 2.52 Å, 3 Lu at 2.98 Å
Ge ×2 at 0.3333 0.6667 0.0000; neighbours 6 Mn at 2.51 Å
Volume 186.7 Å³ per formula unit, formation energy -101 kcal/mol
Same arrangement of atoms: ScMn6Ge6, ZrMn6Ge6